## Median bond lengths in relaxed crystals (computed)

Co(IV)–F: neighbours 6; average length, median 1.78 Å; average length, middle 80% 1.74–1.94 Å; crystals 8; example Co3YF15.

bond,neighbours,"average length, median (Å)","average length, middle 80% (Å)",crystals,example
Mn(IV)–F,6,1.81,1.80–1.82,42,K2MnF6

bond      neighbours  average length, median (Å)  average length, middle 80% (Å)  crystals  example
Pt(IV)–F  6           1.93                        1.92–1.94                       13        ZnPtF6